## Crystal structures of YAl3 (computed, from a machine-learned potential, ±3 kJ/mol)

1) P6_3/mmc, 77.5 Å³ per formula unit, relative energy 0.2 kJ/mol; a = 6.234 Å, c = 4.607 Å
   Y (0.333, 0.667, 0.750): 12 Al at 3.06–3.12 Å, 8 Y at 4.27–4.61 Å
   Al (0.147, 0.293, 0.250): 6 Al at 2.74–2.80 Å, 4 Y at 3.06–3.12 Å

2) Pm-3m, 76.0 Å³ per formula unit, relative energy 3.7 kJ/mol; a = 4.235 Å
   Y (0.000, 0.000, 0.000): 12 Al at 2.99 Å, 6 Y at 4.23 Å
   Al (0.000, 0.500, 0.500): 8 Al at 2.99 Å, 4 Y at 2.99 Å

3) R-3m, 77.0 Å³ per formula unit, relative energy 0.0 kJ/mol; a = 6.183 Å, c = 20.932 Å
   Y (0.667, 0.333, 0.116): 12 Al at 3.01–3.10 Å, 7 Y at 4.15–4.55 Å
   Y (0.667, 0.333, 0.333): 12 Al at 3.05–3.09 Å, 8 Y at 4.32–4.55 Å
   Al (0.479, 0.959, 0.223): 6 Al at 2.71–2.85 Å, 4 Y at 3.01–3.10 Å
   Al (0.167, 0.333, 0.333): 4 Al at 2.85 Å, 4 Y at 3.01–3.09 Å

## Relaxed crystal structures (±1.2 kcal/mol per atom)

Na3YAlP3O12
Space group P1 (No. 1), 80 atoms in the conventional cell
Cell: a = 8.810 Å, b = 8.888 Å, c = 12.564 Å, α = 88.48 °, β = 89.60 °, γ = 89.42 °
Na: neighbours 6 to 9 O at 2.21–3.03 Å
Y: neighbours 6 to 7 O at 2.14–2.61 Å
Al: neighbours 6 O at 1.81–2.10 Å
P: neighbours 4 O at 1.51–1.56 Å
O: neighbours 1 P at 1.51–1.56 Å, 0 to 2 Y at 2.14–2.61 Å, 1 to 3 Na at 2.21–3.03 Å, 0 to 1 Al at 1.81–2.10 Å
Volume 245.8 Å³ per formula unit, formation energy −1345 kcal/mol

---

RbKMnV2O7
Space group P4_2/mnm (No. 136), 48 atoms in the conventional cell
Cell: a = 8.527 Å, c = 11.412 Å
K ×4 at 0.6774 0.3226 0.0000; neighbours 8 O at 2.70–3.11 Å
Rb ×4 at 0.8550 0.8550 0.0000; neighbours 8 O at 2.91–2.97 Å
Mn ×4 at 0.5000 0.0000 0.2500; neighbours 4 O at 2.03 Å
V ×8 at 0.6408 0.6408 0.2113; neighbours 4 O at 1.65–1.81 Å
O ×4 at 0.5000 0.5000 0.1570; neighbours 2 V at 1.81 Å, 2 K at 2.79 Å
O ×16 at 0.5869 0.8184 0.1548; neighbours 1 V at 1.71 Å, 1 Mn at 2.03 Å, 1 Rb at 2.91 Å, 1 K at 3.11 Å
O ×8 at 0.6449 0.6449 0.3558; neighbours 1 V at 1.65 Å, 1 K at 2.70 Å, 2 Rb at 2.97 Å
Volume 207.4 Å³ per formula unit, formation energy −665 kcal/mol

---

Li9Co5Mn2O16
Space group P1 (No. 1), 32 atoms in the conventional cell
Cell: a = 2.822 Å, b = 9.475 Å, c = 9.931 Å, α = 78.76 °, β = 89.45 °, γ = 88.92 °
Li ×1 at 0.9917 0.7513 0.8443; neighbours 6 O at 1.92–2.38 Å
Li ×1 at 0.5112 0.5013 0.5076; neighbours 6 O at 1.94–2.24 Å
Li ×1 at 0.0178 0.2512 0.1266; neighbours 6 O at 2.02–2.13 Å
Li ×1 at 0.4845 0.9998 0.7351; neighbours 6 O at 1.92–2.31 Å
Li ×1 at 0.4999 0.4940 0.9910; neighbours 6 O at 1.94–2.19 Å
Li ×1 at 0.0052 0.2507 0.6248; neighbours 6 O at 2.06–2.15 Å
Li ×1 at 0.5240 0.0099 0.2616; neighbours 6 O at 1.93–2.40 Å
Li ×1 at 0.0127 0.7518 0.4051; neighbours 6 O at 1.93–2.37 Å
Li ×1 at 0.5022 0.7511 0.6248; neighbours 6 O at 2.03–2.08 Å
Mn ×1 at 0.9979 0.0030 0.9970; neighbours 6 O at 1.88–2.14 Å
Mn ×1 at 0.4724 0.7440 0.1261; neighbours 6 O at 1.89–1.93 Å
Co ×1 at 0.9864 0.4968 0.2522; neighbours 6 O at 1.89–1.93 Å
Co ×1 at 0.5201 0.2536 0.8760; neighbours 6 O at 1.89–1.96 Å
Co ×1 at 0.0016 0.9982 0.5030; neighbours 6 O at 1.81–1.98 Å
Co ×1 at 0.0064 0.5036 0.7457; neighbours 6 O at 1.81–1.98 Å
Co ×1 at 0.4971 0.2498 0.3746; neighbours 6 O at 1.89–1.93 Å
O ×1 at 0.4494 0.8671 0.9505; neighbours 3 Mn at 1.90–2.14 Å, 3 Li at 2.13–2.26 Å
O ×1 at 0.0048 0.6114 0.5739; neighbours 1 Co at 1.81 Å, 5 Li at 1.93–2.08 Å
O ×1 at 0.4954 0.3827 0.2011; neighbours 3 Co at 1.91–1.93 Å, 3 Li at 2.09–2.15 Å
O ×1 at 0.0286 0.1365 0.8238; neighbours 2 Co at 1.93 Å, 1 Mn at 1.93 Å, 3 Li at 2.06–2.31 Å
O ×1 at 0.9817 0.6279 0.0766; neighbours 2 Mn at 1.91 Å, 1 Co at 1.93 Å, 3 Li at 2.17–2.38 Å
O ×1 at 0.5142 0.3788 0.7032; neighbours 3 Co at 1.89–1.94 Å, 3 Li at 2.06–2.14 Å
O ×1 at 0.0064 0.1336 0.3242; neighbours 3 Co at 1.91–1.98 Å, 3 Li at 1.99–2.06 Å
O ×1 at 0.5081 0.8912 0.4425; neighbours 2 Co at 1.90 Å, 4 Li at 1.93–2.03 Å
O ×1 at 0.4986 0.6097 0.8064; neighbours 2 Co at 1.90 Å, 4 Li at 1.94–2.04 Å
O ×1 at 0.9886 0.3671 0.4225; neighbours 3 Co at 1.89–1.91 Å, 3 Li at 2.10–2.24 Å
O ×1 at 0.5465 0.1257 0.0564; neighbours 2 Mn at 1.88–2.11 Å, 1 Co at 1.96 Å, 3 Li at 2.02–2.12 Å
O ×1 at 0.9957 0.8893 0.6749; neighbours 1 Co at 1.81 Å, 5 Li at 1.92–2.06 Å
O ×1 at 0.0112 0.3690 0.9254; neighbours 3 Co at 1.91–1.98 Å, 3 Li at 2.03–2.09 Å
O ×1 at 0.4953 0.1224 0.5468; neighbours 3 Co at 1.89–1.95 Å, 3 Li at 2.00–2.15 Å
O ×1 at 0.9675 0.8601 0.1773; neighbours 3 Mn at 1.91–2.03 Å, 3 Li at 2.16–2.40 Å
O ×1 at 0.4772 0.6174 0.2990; neighbours 1 Mn at 1.89 Å, 2 Co at 1.93 Å, 3 Li at 2.15–2.37 Å
Volume 260.4 Å³ per formula unit, formation energy −1358 kcal/mol

---

MgBiMoO5
Space group P2_1/c (No. 14), 32 atoms in the conventional cell
Cell: a = 5.327 Å, b = 11.816 Å, c = 8.171 Å, β = 114.76 °
Mg ×4 at 0.4349 0.9210 0.8281; neighbours 6 O at 2.04–2.19 Å
Bi ×4 at 0.9327 0.1043 0.8400; neighbours 6 O at 2.18–2.70 Å
Mo ×4 at 0.7828 0.6424 0.0201; neighbours 4 O at 1.77–1.89 Å
O ×4 at 0.2412 0.0677 0.6780; neighbours 1 Mo at 1.80 Å, 1 Mg at 2.12 Å, 1 Bi at 2.54 Å
O ×4 at 0.6472 0.9203 0.6620; neighbours 1 Mo at 1.77 Å, 1 Mg at 2.10 Å, 1 Bi at 2.70 Å
O ×4 at 0.8576 0.1851 0.3444; neighbours 1 Mo at 1.84 Å, 1 Mg at 2.04 Å, 1 Bi at 2.52 Å
O ×4 at 0.2349 0.5280 0.4843; neighbours 2 Mg at 2.07–2.19 Å, 2 Bi at 2.18–2.20 Å
O ×4 at 0.3002 0.2979 0.5195; neighbours 1 Mo at 1.89 Å, 1 Mg at 2.05 Å, 1 Bi at 2.22 Å
Volume 116.8 Å³ per formula unit, formation energy −360 kcal/mol

---

Sm2Fe15Co2
Space group Cm (No. 8), 38 atoms in the conventional cell
Cell: a = 9.668 Å, b = 8.497 Å, c = 6.408 Å, β = 100.34 °
Sm ×2 at 0.3411 0.0000 0.6608; neighbours 17 Fe at 2.98–3.27 Å, 2 Co at 3.12 Å, 4 Sm at 4.00–4.91 Å
Sm ×2 at 0.6595 0.0000 0.3393; neighbours 15 Fe at 2.98–3.28 Å, 4 Co at 3.19–3.24 Å, 4 Sm at 4.00–4.91 Å
Fe ×4 at 0.8505 0.1477 0.7023; neighbours 10 Fe at 2.45–3.43 Å, 1 Co at 2.62 Å, 2 Sm at 2.98–3.01 Å
Fe ×4 at 0.5002 0.2111 0.0006; neighbours 9 Fe at 2.44–2.73 Å, 1 Co at 2.52 Å, 2 Sm at 3.02 Å
Fe ×4 at 0.1494 0.1471 0.2970; neighbours 9 Fe at 2.45–3.43 Å, 2 Co at 2.54–2.63 Å, 2 Sm at 2.98–3.01 Å
Fe ×4 at 0.2501 0.2486 0.9996; neighbours 1 Co at 2.43 Å, 9 Fe at 2.44–2.61 Å, 2 Sm at 3.26–3.28 Å
Fe ×2 at 0.0002 0.0000 0.5000; neighbours 2 Co at 2.44 Å, 8 Fe at 2.45–2.60 Å, 2 Sm at 3.27 Å
Fe ×2 at 0.0956 0.0000 0.9046; neighbours 13 Fe at 2.39–2.79 Å, 1 Sm at 3.07 Å
Fe ×2 at 0.9042 0.0000 0.0948; neighbours 11 Fe at 2.39–2.78 Å, 2 Co at 2.62 Å, 1 Sm at 3.06 Å
Fe ×2 at 0.6574 0.0000 0.8462; neighbours 9 Fe at 2.45–2.65 Å, 3 Sm at 3.08–3.25 Å
Fe ×4 at 0.5903 0.7505 0.6568; neighbours 1 Co at 2.44 Å, 8 Fe at 2.45–2.65 Å, 3 Sm at 3.09–3.22 Å
Fe ×2 at 0.3447 0.0000 0.1616; neighbours 7 Fe at 2.46–2.66 Å, 2 Co at 2.46 Å, 3 Sm at 3.05–3.21 Å
Co ×4 at 0.4082 0.2526 0.3401; neighbours 9 Fe at 2.43–2.63 Å, 3 Sm at 3.12–3.24 Å
Volume 258.9 Å³ per formula unit, formation energy −2 kcal/mol

---

Li2CeN2
Space group P-3m1 (No. 164), 5 atoms in the conventional cell
Cell: a = 3.554 Å, c = 5.425 Å
Li ×2 at 0.6667 0.3333 0.3963; neighbours 4 N at 2.05–2.25 Å
Ce ×1 at 0.0000 0.0000 0.0000; neighbours 6 N at 2.39 Å
N ×2 at 0.6667 0.3333 0.7739; neighbours 4 Li at 2.05–2.25 Å, 3 Ce at 2.39 Å
Volume 59.4 Å³ per formula unit, formation energy −122 kcal/mol

## Relaxed crystal structure (±0.7 kcal/mol per atom)

NaY2Al2PS5O24
Space group P1 (No. 1), 105 atoms in the conventional cell
Cell: a = 8.092 Å, b = 8.113 Å, c = 23.277 Å, α = 90.38 °, β = 90.19 °, γ = 119.06 °
Na: neighbours 6 to 8 O at 2.22–3.04 Å
Y: neighbours 6 to 8 O at 2.13–3.20 Å
Al: neighbours 6 O at 1.76–1.99 Å
P: neighbours 4 O at 1.51–1.57 Å
S: neighbours 4 O at 1.45–1.49 Å
O: neighbours 0 to 1 S at 1.45–1.49 Å, 0 to 1 Al at 1.76–1.99 Å, 0 to 2 Na at 2.22–3.04 Å, 0 to 1 P at 1.51–1.57 Å, 0 to 2 Y at 2.13–3.20 Å
Volume 445.2 Å³ per formula unit, formation energy -1943 kcal/mol

## Relaxed crystal structures (±5 kJ/mol per atom)

### YAl3
Space group R-3m (No. 166), 36 atoms in the conventional cell
Cell: a = 6.183 Å, c = 20.932 Å
Y ×6 at 0.6667 0.3333 0.1161; neighbours 12 Al at 3.01–3.10 Å, 7 Y at 4.15–4.55 Å
Y ×3 at 0.6667 0.3333 0.3333; neighbours 12 Al at 3.05–3.09 Å, 8 Y at 4.32–4.55 Å
Al ×18 at 0.4793 0.9586 0.2233; neighbours 6 Al at 2.71–2.85 Å, 4 Y at 3.01–3.10 Å
Al ×9 at 0.1667 0.3333 0.3333; neighbours 4 Al at 2.85 Å, 4 Y at 3.01–3.09 Å
Volume 77.0 Å³ per formula unit, formation energy -182 kJ/mol
Same arrangement of atoms: PuAl3, HoAl3, DyAl3, TbAl3

---

### YAl
Space group Cmcm (No. 63), 8 atoms in the conventional cell
Cell: a = 4.359 Å, b = 11.073 Å, c = 4.159 Å
Y ×4 at 0.0000 0.1411 0.2500; neighbours 7 Al at 3.11–3.22 Å, 10 Y at 3.75–4.36 Å
Al ×4 at 0.0000 0.4270 0.2500; neighbours 2 Al at 2.63 Å, 7 Y at 3.11–3.22 Å
Volume 50.2 Å³ per formula unit, formation energy -93 kJ/mol

---

### YAl2
Space group Fd-3m (No. 227), 24 atoms in the conventional cell, origin choice 2
Cell: a = 7.836 Å
Y ×8 at 0.1250 0.6250 0.6250; neighbours 12 Al at 3.25 Å, 4 Y at 3.39 Å
Al ×16 at 0.7500 0.0000 0.2500; neighbours 6 Al at 2.77 Å, 6 Y at 3.25 Å
Volume 60.2 Å³ per formula unit, formation energy -168 kJ/mol
Same arrangement of atoms: EuPt2, Li2Ca, YPt2, CeIr2

---

### Y4Al
Space group I4/m (No. 87), 10 atoms in the conventional cell
Cell: a = 8.925 Å, c = 3.664 Å
Y ×8 at 0.5830 0.7691 0.0000; neighbours 2 Al at 3.11 Å, 11 Y at 3.51–4.38 Å
Al ×2 at 0.0000 0.0000 0.0000; neighbours 8 Y at 3.11 Å
Volume 145.9 Å³ per formula unit, formation energy -86 kJ/mol
Same arrangement of atoms: Lu4Al, Er4Al, Ho4Al, Nd4Al

---

### YAl3
Space group Pm-3m (No. 221), 4 atoms in the conventional cell
Cell: a = 4.235 Å
Y ×1 at 0.0000 0.0000 0.0000; neighbours 12 Al at 2.99 Å, 6 Y at 4.23 Å
Al ×3 at 0.0000 0.5000 0.5000; neighbours 8 Al at 2.99 Å, 4 Y at 2.99 Å
Volume 76.0 Å³ per formula unit, formation energy -178 kJ/mol
Same arrangement of atoms: GdPd3, ErPt3, ThSn3, PrDy3

---

### Y3Al
Space group Pm-3m (No. 221), 4 atoms in the conventional cell
Cell: a = 4.765 Å
Y ×3 at 0.5000 0.0000 0.0000; neighbours 4 Al at 3.37 Å, 8 Y at 3.37 Å
Al ×1 at 0.5000 0.5000 0.5000; neighbours 12 Y at 3.37 Å
Volume 108.2 Å³ per formula unit, formation energy -76 kJ/mol
Same arrangement of atoms: MgCd3, AuBi3, InGa3, OsAu3

---

### YAl3
Space group P6_3/mmc (No. 194), 8 atoms in the conventional cell
Cell: a = 6.234 Å, c = 4.607 Å
Y ×2 at 0.3333 0.6667 0.7500; neighbours 12 Al at 3.06–3.12 Å, 8 Y at 4.27–4.61 Å
Al ×6 at 0.1467 0.2935 0.2500; neighbours 6 Al at 2.74–2.80 Å, 4 Y at 3.06–3.12 Å
Volume 77.5 Å³ per formula unit, formation energy -181 kJ/mol
Same arrangement of atoms: YGa3, AcAg3, PaZn3, CeAu3

---

### Y3Al2
Space group P4_2/mnm (No. 136), 20 atoms in the conventional cell
Cell: a = 8.199 Å, c = 7.630 Å
Y ×4 at 0.0000 0.5000 0.2500; neighbours 4 Al at 3.30 Å, 10 Y at 3.52–3.81 Å
Y ×4 at 0.3461 0.3461 0.0000; neighbours 6 Al at 3.05–3.21 Å, 11 Y at 3.57–4.64 Å
Y ×4 at 0.2006 0.7994 0.0000; neighbours 6 Al at 3.10 Å, 11 Y at 3.52–4.65 Å
Al ×8 at 0.1185 0.1185 0.1998; neighbours 1 Al at 2.75 Å, 8 Y at 3.05–3.30 Å
Volume 128.2 Å³ per formula unit, formation energy -195 kJ/mol

## Crystal structures of YAl (±7 meV/atom)

1) Pm-3m, 46.0 Å³ per formula unit, energy above the lowest 11 meV/atom; a = 3.582 Å
   Y (0.500, 0.500, 0.500): 8 Al at 3.10 Å, 6 Y at 3.58 Å
   Al (0.000, 0.000, 0.000): 8 Y at 3.10 Å
2) Cmcm, 50.2 Å³ per formula unit, energy above the lowest 0 meV/atom; a = 4.359 Å, b = 11.073 Å, c = 4.159 Å
   Y (0.000, 0.141, 0.250): 7 Al at 3.11–3.22 Å, 10 Y at 3.75–4.36 Å
   Al (0.000, 0.427, 0.250): 2 Al at 2.63 Å, 7 Y at 3.11–3.22 Å

## Crystal structures of YAl3C3

a) P6_3/mmc, 86.9 Å³ per formula unit, energy above the lowest 0 meV/atom; a = 3.413 Å, c = 17.222 Å
   Y (0.000, 0.000, 0.500): 6 C at 2.54 Å, 6 Al at 3.03 Å, 6 Y at 3.41 Å
   Al (0.333, 0.667, 0.366): 4 C at 2.00–2.09 Å, 3 Al at 2.81 Å, 3 Y at 3.03 Å
   Al (0.333, 0.667, 0.750): 3 C at 1.97 Å, 6 Al at 2.81 Å
   C (0.333, 0.667, 0.907): 3 Al at 2.09 Å, 3 Y at 2.54 Å
   C (0.333, 0.667, 0.250): 5 Al at 1.97–2.00 Å

b) P6_3mc, 86.9 Å³ per formula unit, energy above the lowest 0 meV/atom; a = 3.414 Å, c = 17.216 Å
   Y (0.000, 0.000, 0.499): 6 C at 2.52–2.55 Å, 6 Al at 3.03 Å, 6 Y at 3.41 Å
   Al (0.667, 0.333, 0.866): 4 C at 2.00–2.10 Å, 3 Al at 2.84 Å, 3 Y at 3.03 Å
   Al (0.667, 0.333, 0.633): 4 C at 2.01–2.09 Å, 3 Al at 2.78 Å, 3 Y at 3.03 Å
   Al (0.667, 0.333, 0.247): 3 C at 1.97 Å, 6 Al at 2.78–2.84 Å
   C (0.667, 0.333, 0.093): 3 Al at 2.09 Å, 3 Y at 2.55 Å
   C (0.667, 0.333, 0.408): 3 Al at 2.10 Å, 3 Y at 2.52 Å
   C (0.667, 0.333, 0.749): 5 Al at 1.97–2.01 Å

## Relaxed crystal structures (±5 kJ/mol per atom)

Ni6Y3Al2H9
Space group Im-3m (No. 229), 80 atoms in the conventional cell
Cell: a = 9.168 Å
Y ×12 at 0.5000 0.5000 0.2320
Al ×8 at 0.2500 0.2500 0.7500
Ni ×24 at 0.3401 0.3401 0.0000
H ×16 at 0.3673 0.3673 0.6327
H ×12 at 0.2500 0.0000 0.5000
H ×6 at 0.0000 0.0000 0.5000
H ×2 at 0.0000 0.0000 0.0000
Volume 192.6 Å³ per formula unit, formation energy -806 kJ/mol

---

ZrRhSn
Space group P-62c (No. 190), 18 atoms in the conventional cell
Cell: a = 7.288 Å, c = 7.257 Å
Zr ×6 at 0.5928 0.9814 0.7500
Sn ×6 at 0.2694 0.0000 0.0000
Rh ×4 at 0.6667 0.3333 0.9648
Rh ×2 at 0.0000 0.0000 0.7500
Volume 55.6 Å³ per formula unit, formation energy -257 kJ/mol